Crystal structures (calculated, from a machine-learned potential, ±0.03 eV/atom)

### Li3Fe8B8O24
Space group P1 (No. 1), 43 atoms in the conventional cell
Cell: a = 5.166 Å, b = 8.931 Å, c = 9.959 Å, α = 90.31 °, β = 90.28 °, γ = 90.05 °
Li ×1 at 0.6621 0.0056 0.1401; neighbours 5 O at 1.91–2.38 Å
Li ×1 at 0.3458 0.9965 0.8658; neighbours 4 O at 1.91–2.06 Å
Li ×1 at 0.1561 0.4968 0.6354; neighbours 5 O at 1.92–2.32 Å
Fe ×1 at 0.8416 0.1689 0.8849; neighbours 5 O at 1.94–2.17 Å
Fe ×1 at 0.1539 0.1604 0.6345; neighbours 5 O at 1.86–2.07 Å
Fe ×1 at 0.6655 0.3431 0.1378; neighbours 5 O at 1.83–2.10 Å
Fe ×1 at 0.3370 0.3331 0.3845; neighbours 5 O at 1.84–2.08 Å
Fe ×1 at 0.6656 0.6675 0.6232; neighbours 5 O at 1.92–2.09 Å
Fe ×1 at 0.8431 0.8289 0.3720; neighbours 5 O at 1.89–2.08 Å
Fe ×1 at 0.3467 0.6640 0.8727; neighbours 5 O at 1.87–2.08 Å
Fe ×1 at 0.1630 0.8343 0.1244; neighbours 5 O at 1.96–2.16 Å
B ×1 at 0.8383 0.1660 0.3756; neighbours 3 O at 1.35–1.40 Å
B ×1 at 0.6708 0.3317 0.6306; neighbours 3 O at 1.34–1.41 Å
B ×1 at 0.1749 0.1695 0.1335; neighbours 3 O at 1.35–1.40 Å
B ×1 at 0.3471 0.3327 0.8754; neighbours 3 O at 1.35–1.40 Å
B ×1 at 0.6595 0.6679 0.1260; neighbours 3 O at 1.35–1.39 Å
B ×1 at 0.3299 0.6632 0.3824; neighbours 3 O at 1.36–1.37 Å
B ×1 at 0.8313 0.8379 0.8801; neighbours 3 O at 1.36–1.39 Å
B ×1 at 0.1609 0.8326 0.6319; neighbours 3 O at 1.36–1.39 Å
O ×1 at 0.7460 0.0296 0.3429; neighbours 1 B at 1.35 Å, 1 Fe at 1.89 Å, 1 Li at 2.07 Å
O ×1 at 0.9150 0.1839 0.0995; neighbours 1 B at 1.39 Å, 2 Fe at 1.96–2.17 Å, 1 Li at 2.10 Å
O ×1 at 0.3008 0.0388 0.1134; neighbours 1 B at 1.35 Å, 1 Li at 1.91 Å, 1 Fe at 1.96 Å
O ×1 at 0.7982 0.2051 0.6755; neighbours 1 B at 1.38 Å, 2 Fe at 1.93–2.12 Å
O ×1 at 0.7005 0.2942 0.3434; neighbours 1 B at 1.39 Å, 2 Fe at 1.95–2.10 Å
O ×1 at 0.2213 0.2010 0.8360; neighbours 1 B at 1.40 Å, 1 Li at 1.96 Å, 2 Fe at 2.04–2.07 Å
O ×1 at 0.0804 0.1838 0.4365; neighbours 1 B at 1.40 Å, 2 Fe at 1.95–2.02 Å
O ×1 at 0.5744 0.3193 0.9462; neighbours 1 B at 1.37 Å, 2 Fe at 1.97–2.02 Å
O ×1 at 0.7896 0.4651 0.6271; neighbours 1 B at 1.34 Å, 1 Li at 1.92 Å, 1 Fe at 1.92 Å
O ×1 at 0.4113 0.3148 0.5890; neighbours 1 B at 1.41 Å, 2 Fe at 1.97–2.08 Å, 1 Li at 2.14 Å
O ×1 at 0.3012 0.2949 0.1863; neighbours 1 B at 1.40 Å, 2 Fe at 1.99–2.01 Å
O ×1 at 0.7793 0.5365 0.1480; neighbours 1 B at 1.35 Å, 1 Fe at 1.83 Å
O ×1 at 0.2480 0.4658 0.8366; neighbours 1 B at 1.35 Å, 1 Fe at 1.87 Å, 1 Li at 2.08 Å
O ×1 at 0.7008 0.7156 0.8281; neighbours 1 B at 1.38 Å, 2 Fe at 1.94–2.09 Å
O ×1 at 0.5808 0.6907 0.4219; neighbours 1 B at 1.37 Å, 2 Fe at 1.90–2.06 Å
O ×1 at 0.2226 0.5270 0.4067; neighbours 1 B at 1.36 Å, 1 Fe at 1.84 Å, 1 Li at 2.32 Å
O ×1 at 0.4189 0.6760 0.0650; neighbours 1 B at 1.38 Å, 2 Fe at 1.95–2.02 Å
O ×1 at 0.9255 0.8244 0.5680; neighbours 1 B at 1.37 Å, 2 Fe at 2.00–2.02 Å
O ×1 at 0.7752 0.8013 0.1669; neighbours 1 B at 1.39 Å, 1 Li at 1.94 Å, 2 Fe at 2.07 Å
O ×1 at 0.2821 0.7002 0.6690; neighbours 1 B at 1.39 Å, 1 Li at 1.96 Å, 2 Fe at 2.06–2.08 Å
O ×1 at 0.1908 0.7777 0.3255; neighbours 1 B at 1.37 Å, 2 Fe at 1.91–2.07 Å
O ×1 at 0.7040 0.9682 0.9047; neighbours 1 B at 1.36 Å, 2 Li at 1.91–2.38 Å, 1 Fe at 1.94 Å
O ×1 at 0.0939 0.8249 0.9101; neighbours 1 B at 1.39 Å, 2 Fe at 1.98–2.16 Å, 1 Li at 2.06 Å
O ×1 at 0.2720 0.9661 0.6644; neighbours 1 B at 1.36 Å, 1 Fe at 1.86 Å, 1 Li at 2.06 Å
Volume 459.5 Å³ per formula unit, formation energy -2.167 eV/atom

---

### LiFe2B2O6
Space group P1 (No. 1), 44 atoms in the conventional cell
Cell: a = 5.164 Å, b = 8.966 Å, c = 11.094 Å, α = 66.69 °, β = 76.58 °, γ = 89.82 °
Li ×1 at 0.9685 0.9741 0.3810; neighbours 5 O at 1.93–2.28 Å
Li ×1 at 0.5258 0.5024 0.6486; neighbours 4 O at 1.84–2.07 Å
Li ×1 at 0.0118 0.9881 0.6667; neighbours 4 O at 1.90–2.02 Å
Li ×1 at 0.2360 0.2539 0.1563; neighbours 4 O at 1.88–2.11 Å
Fe ×1 at 0.9785 0.6372 0.3762; neighbours 5 O at 1.86–2.12 Å
Fe ×1 at 0.7267 0.0624 0.8878; neighbours 5 O at 1.88–2.13 Å
Fe ×1 at 0.5334 0.8492 0.6278; neighbours 5 O at 1.95–2.14 Å
Fe ×1 at 0.7629 0.4430 0.1295; neighbours 5 O at 1.82–2.06 Å
Fe ×1 at 0.2359 0.5706 0.8735; neighbours 5 O at 1.86–2.11 Å
Fe ×1 at 0.4651 0.1597 0.3857; neighbours 5 O at 1.94–2.27 Å
Fe ×1 at 0.0406 0.3387 0.6318; neighbours 5 O at 1.92–2.13 Å
Fe ×1 at 0.2463 0.9279 0.1322; neighbours 5 O at 1.98–2.18 Å
B ×1 at 0.9689 0.3122 0.3753; neighbours 3 O at 1.37 Å
B ×1 at 0.7408 0.3992 0.8743; neighbours 3 O at 1.36–1.39 Å
B ×1 at 0.5223 0.1812 0.6361; neighbours 3 O at 1.35–1.39 Å
B ×1 at 0.7575 0.1104 0.1318; neighbours 3 O at 1.36–1.40 Å
B ×1 at 0.4818 0.8127 0.3802; neighbours 3 O at 1.35–1.41 Å
B ×1 at 0.2318 0.8977 0.8768; neighbours 3 O at 1.35–1.39 Å
B ×1 at 0.0284 0.6870 0.6205; neighbours 3 O at 1.37–1.39 Å
B ×1 at 0.2716 0.5972 0.1301; neighbours 3 O at 1.34–1.42 Å
O ×1 at 0.9820 0.9225 0.8593; neighbours 1 B at 1.35 Å, 1 Fe at 1.88 Å, 1 Li at 1.95 Å
O ×1 at 0.8695 0.2819 0.8404; neighbours 1 B at 1.37 Å, 2 Fe at 1.92–2.13 Å
O ×1 at 0.8681 0.4869 0.9266; neighbours 1 B at 1.39 Å, 2 Fe at 1.91–2.06 Å
O ×1 at 0.9158 0.8289 0.6071; neighbours 1 B at 1.37 Å, 2 Li at 1.90–2.27 Å, 1 Fe at 1.95 Å
O ×1 at 0.9198 0.5727 0.5866; neighbours 1 B at 1.38 Å, 1 Li at 2.01 Å, 2 Fe at 2.08–2.12 Å
O ×1 at 0.7597 0.1446 0.6762; neighbours 1 B at 1.39 Å, 1 Li at 1.93 Å, 2 Fe at 2.09–2.13 Å
O ×1 at 0.7443 0.3444 0.3260; neighbours 1 B at 1.38 Å, 2 Fe at 1.98 Å
O ×1 at 0.4948 0.4323 0.8531; neighbours 1 B at 1.36 Å, 1 Fe at 1.86 Å, 1 Li at 2.07 Å
O ×1 at 0.3685 0.7833 0.8393; neighbours 1 B at 1.39 Å, 2 Fe at 1.89–2.13 Å
O ×1 at 0.5723 0.9326 0.4141; neighbours 1 B at 1.39 Å, 1 Li at 2.00 Å, 2 Fe at 2.03–2.14 Å
O ×1 at 0.6263 0.6857 0.3842; neighbours 1 B at 1.35 Å, 1 Fe at 1.86 Å
O ×1 at 0.3568 0.9863 0.9270; neighbours 1 B at 1.37 Å, 2 Fe at 1.92–2.06 Å
O ×1 at 0.6433 0.0137 0.0840; neighbours 1 B at 1.38 Å, 2 Fe at 1.98–2.06 Å
O ×1 at 0.4104 0.3178 0.6338; neighbours 1 B at 1.35 Å, 1 Li at 1.84 Å, 1 Fe at 1.92 Å
O ×1 at 0.4038 0.0739 0.5971; neighbours 1 B at 1.39 Å, 1 Li at 2.02 Å, 2 Fe at 2.04–2.10 Å
O ×1 at 0.6043 0.2281 0.1591; neighbours 1 B at 1.40 Å, 1 Li at 1.92 Å, 2 Fe at 1.97–2.27 Å
O ×1 at 0.5330 0.5986 0.1246; neighbours 1 B at 1.34 Å, 1 Fe at 1.82 Å
O ×1 at 0.2580 0.6554 0.6687; neighbours 1 B at 1.39 Å, 1 Li at 1.98 Å, 2 Fe at 2.07–2.08 Å
O ×1 at 0.2324 0.8221 0.3481; neighbours 1 B at 1.41 Å, 2 Fe at 1.99–2.18 Å, 1 Li at 2.00 Å
O ×1 at 0.0575 0.4132 0.4262; neighbours 1 B at 1.37 Å, 2 Fe at 1.93–2.09 Å
O ×1 at 0.1012 0.1827 0.3678; neighbours 1 B at 1.37 Å, 2 Li at 1.93–2.11 Å, 1 Fe at 1.94 Å
O ×1 at 0.1553 0.4920 0.0855; neighbours 1 B at 1.42 Å, 2 Fe at 1.98–2.11 Å, 1 Li at 2.04 Å
O ×1 at 0.1102 0.6937 0.1784; neighbours 1 B at 1.37 Å, 2 Fe at 1.99–2.04 Å
O ×1 at 0.0073 0.0934 0.1533; neighbours 1 B at 1.36 Å, 2 Li at 1.88–2.28 Å, 1 Fe at 1.98 Å
Volume 114.2 Å³ per formula unit, formation energy -2.183 eV/atom

Crystal structures (±0.03 eV per atom)

### LiFe4B4O12
Space group P-1 (No. 2), 42 atoms in the conventional cell
Cell: a = 5.185 Å, b = 8.897 Å, c = 11.130 Å, α = 112.43 °, β = 102.84 °, γ = 90.77 °
Li ×2 at 0.2723 0.9198 0.8528
Fe ×2 at 0.7327 0.4055 0.1259
Fe ×2 at 0.7841 0.1054 0.8778
Fe ×2 at 0.5274 0.5226 0.3743
Fe ×2 at 0.9648 0.9824 0.6272
B ×2 at 0.9788 0.6448 0.6312
B ×2 at 0.2382 0.2303 0.1257
B ×2 at 0.4787 0.1442 0.6250
B ×2 at 0.7179 0.7326 0.1228
O ×2 at 0.9622 0.2263 0.0909
O ×2 at 0.8648 0.4604 0.3283
O ×2 at 0.6473 0.9103 0.8925
O ×2 at 0.0809 0.7977 0.6575
O ×2 at 0.7124 0.5915 0.5700
O ×2 at 0.3922 0.3797 0.1756
O ×2 at 0.8434 0.6058 0.1337
O ×2 at 0.6358 0.0451 0.6732
O ×2 at 0.1395 0.1130 0.8284
O ×2 at 0.7914 0.9079 0.4303
O ×2 at 0.4170 0.7142 0.3695
O ×2 at 0.5495 0.2816 0.9364
Volume 230.0 Å³ per formula unit, formation energy -44.98 eV per formula unit

---

### Li4FeB2O6
Space group P2_1/c (No. 14), 26 atoms in the conventional cell
Cell: a = 3.253 Å, b = 9.195 Å, c = 8.387 Å, β = 111.34 °
Li ×4 at 0.1703 0.9437 0.6683
Li ×4 at 0.5172 0.7959 0.5053
Fe ×2 at 0.0000 0.0000 0.0000
B ×4 at 0.7831 0.7997 0.2658
O ×4 at 0.6458 0.8873 0.1174
O ×4 at 0.7450 0.8488 0.7492
O ×4 at 0.9406 0.8649 0.4211
Volume 116.8 Å³ per formula unit, formation energy -30.92 eV per formula unit

---

### Li5Fe8B8O24
Space group P1 (No. 1), 45 atoms in the conventional cell
Cell: a = 5.167 Å, b = 8.954 Å, c = 11.124 Å, α = 66.54 °, β = 77.14 °, γ = 89.81 °
Li ×1 at 0.1713 0.8251 0.3446
Li ×1 at 0.6101 0.9474 0.1093
Li ×1 at 0.9118 0.5849 0.8462
Li ×1 at 0.0941 0.4219 0.1389
Li ×1 at 0.4199 0.0944 0.8374
Fe ×1 at 0.3962 0.4144 0.8657
Fe ×1 at 0.1016 0.1063 0.1163
Fe ×1 at 0.8403 0.5207 0.6187
Fe ×1 at 0.6546 0.9833 0.3724
Fe ×1 at 0.3446 0.0201 0.6212
Fe ×1 at 0.1610 0.4776 0.3662
Fe ×1 at 0.9011 0.9074 0.8717
Fe ×1 at 0.6092 0.5952 0.1195
B ×1 at 0.6463 0.6513 0.3662
B ×1 at 0.8939 0.2309 0.8721
B ×1 at 0.1573 0.1487 0.3669
B ×1 at 0.3985 0.7360 0.8715
B ×1 at 0.8465 0.8511 0.6283
B ×1 at 0.6095 0.2753 0.1136
B ×1 at 0.3454 0.3566 0.6197
B ×1 at 0.1006 0.7697 0.1267
O ×1 at 0.1401 0.2165 0.9025
O ×1 at 0.4678 0.4688 0.6504
O ×1 at 0.2346 0.8933 0.1375
O ×1 at 0.5271 0.7884 0.3563
O ×1 at 0.8901 0.6246 0.4068
O ×1 at 0.8033 0.3859 0.8216
O ×1 at 0.2480 0.6085 0.8764
O ×1 at 0.0528 0.0341 0.3321
O ×1 at 0.7008 0.1216 0.1564
O ×1 at 0.6214 0.8929 0.5817
O ×1 at 0.9458 0.7058 0.6397
O ×1 at 0.3676 0.2962 0.0775
O ×1 at 0.6408 0.7140 0.9066
O ×1 at 0.3682 0.1133 0.4268
O ×1 at 0.3085 0.8913 0.8326
O ×1 at 0.9713 0.9554 0.6660
O ×1 at 0.7619 0.4058 0.1028
O ×1 at 0.2015 0.6173 0.1627
O ×1 at 0.1227 0.3990 0.5658
O ×1 at 0.4328 0.2073 0.6471
O ×1 at 0.0600 0.2978 0.3369
O ×1 at 0.7370 0.0960 0.8934
O ×1 at 0.5378 0.5351 0.3343
O ×1 at 0.8648 0.7900 0.0868
Volume 458.2 Å³ per formula unit, formation energy -99.24 eV per formula unit

---

### LiFe2B2O6
Space group P1 (No. 1), 44 atoms in the conventional cell
Cell: a = 5.147 Å, b = 9.001 Å, c = 9.849 Å, α = 89.26 °, β = 89.91 °, γ = 89.60 °
Li ×1 at 0.1530 0.1690 0.6472
Li ×1 at 0.3327 0.3208 0.9061
Li ×1 at 0.6541 0.6761 0.6493
Li ×1 at 0.8461 0.8305 0.3646
Fe ×1 at 0.1505 0.8347 0.6277
Fe ×1 at 0.1759 0.4993 0.1384
Fe ×1 at 0.3197 0.9877 0.8809
Fe ×1 at 0.3563 0.6508 0.3767
Fe ×1 at 0.6477 0.3435 0.6265
Fe ×1 at 0.6679 0.0061 0.1272
Fe ×1 at 0.8320 0.1713 0.3811
Fe ×1 at 0.8300 0.5013 0.8788
B ×1 at 0.1622 0.4999 0.6338
B ×1 at 0.1680 0.8337 0.1377
B ×1 at 0.3273 0.9965 0.3807
B ×1 at 0.3248 0.6607 0.8731
B ×1 at 0.6544 0.0009 0.6229
B ×1 at 0.6688 0.3327 0.1257
B ×1 at 0.8500 0.5006 0.3815
B ×1 at 0.8320 0.1733 0.8800
O ×1 at 0.1011 0.4894 0.3328
O ×1 at 0.0924 0.1669 0.8610
O ×1 at 0.1928 0.7867 0.8396
O ×1 at 0.2223 0.8603 0.4126
O ×1 at 0.1828 0.1227 0.3866
O ×1 at 0.1912 0.5346 0.9203
O ×1 at 0.2775 0.3645 0.6420
O ×1 at 0.3196 0.9491 0.0907
O ×1 at 0.2943 0.6247 0.5912
O ×1 at 0.2866 0.6981 0.1635
O ×1 at 0.4090 0.3414 0.1071
O ×1 at 0.3990 0.0084 0.6644
O ×1 at 0.5923 0.0029 0.3437
O ×1 at 0.5862 0.6501 0.8543
O ×1 at 0.6946 0.3036 0.8444
O ×1 at 0.7279 0.3708 0.4214
O ×1 at 0.7290 0.6338 0.3933
O ×1 at 0.6883 0.0582 0.9330
O ×1 at 0.8260 0.4486 0.0816
O ×1 at 0.7794 0.8682 0.6113
O ×1 at 0.7842 0.1328 0.5881
O ×1 at 0.7849 0.2058 0.1792
O ×1 at 0.9103 0.8555 0.1625
O ×1 at 0.9020 0.5134 0.6737
Volume 114.1 Å³ per formula unit, formation energy -24.03 eV per formula unit

---

### Li2FeBO4
Space group Pna2_1 (No. 33), 32 atoms in the conventional cell
Cell: a = 10.084 Å, b = 6.070 Å, c = 4.706 Å
Li ×4 at 0.8417 0.0045 0.7566
Li ×4 at 0.0733 0.2278 0.7551
Fe ×4 at 0.6609 0.0118 0.2596
B ×4 at 0.4099 0.2426 0.2651
O ×4 at 0.3449 0.0378 0.1548
O ×4 at 0.8398 0.0575 0.1620
O ×4 at 0.0505 0.2481 0.1711
O ×4 at 0.4031 0.2382 0.5787
Volume 72.0 Å³ per formula unit, formation energy -18.25 eV per formula unit

---

### Li3Fe8B8O24
Space group P1 (No. 1), 43 atoms in the conventional cell
Cell: a = 5.126 Å, b = 5.175 Å, c = 19.878 Å, α = 89.94 °, β = 89.95 °, γ = 60.53 °
Li ×1 at 0.6615 0.3336 0.2997
Li ×1 at 0.6605 0.3562 0.5802
Li ×1 at 0.3216 0.6521 0.4307
Fe ×1 at 0.6825 0.9845 0.1889
Fe ×1 at 0.6741 0.9903 0.6897
Fe ×1 at 0.0177 0.6705 0.0654
Fe ×1 at 0.9976 0.6844 0.5628
Fe ×1 at 0.9854 0.3179 0.4406
Fe ×1 at 0.0115 0.3301 0.9402
Fe ×1 at 0.3220 0.9880 0.3141
Fe ×1 at 0.3268 0.0115 0.8164
B ×1 at 0.3560 0.0040 0.0663
B ×1 at 0.3249 0.0086 0.5638
B ×1 at 0.0068 0.3255 0.1914
B ×1 at 0.0031 0.3391 0.6876
B ×1 at 0.0002 0.6495 0.3158
B ×1 at 0.0011 0.6694 0.8153
B ×1 at 0.6541 0.9928 0.4389
B ×1 at 0.6723 0.9988 0.9407
O ×1 at 0.2803 0.0943 0.2112
O ×1 at 0.2651 0.1261 0.7174
O ×1 at 0.1414 0.2688 0.0382
O ×1 at 0.6169 0.9953 0.0898
O ×1 at 0.0651 0.2645 0.5462
O ×1 at 0.5701 0.0307 0.5871
O ×1 at 0.9946 0.5815 0.1665
O ×1 at 0.6396 0.2626 0.4398
O ×1 at 0.9846 0.6017 0.6668
O ×1 at 0.7129 0.2346 0.9387
O ×1 at 0.7550 0.3042 0.1998
O ×1 at 0.7714 0.2892 0.6765
O ×1 at 0.2682 0.6420 0.3237
O ×1 at 0.2399 0.7082 0.8181
O ×1 at 0.3149 0.7685 0.0711
O ×1 at 0.9735 0.4041 0.3318
O ×1 at 0.3465 0.7368 0.5584
O ×1 at 0.0085 0.4144 0.8399
O ×1 at 0.4035 0.9745 0.4202
O ×1 at 0.4140 0.0105 0.9154
O ×1 at 0.9159 0.7380 0.4568
O ×1 at 0.8866 0.7315 0.9686
O ×1 at 0.7502 0.9046 0.2920
O ×1 at 0.7323 0.8869 0.7877
Volume 459.0 Å³ per formula unit, formation energy -93.05 eV per formula unit

Li11Fe12B12O36 polymorphs (±7 meV/atom)

A) P1, 691.2 Å³ per formula unit, energy above the lowest 9 meV/atom
   Li: 4 O at 1.89–2.02 Å
   Fe: 5 O at 1.86–2.26 Å
   B: 3 O at 1.35–1.40 Å
   O: 1 B at 1.35–1.40 Å, 1 to 2 Fe at 1.86–2.26 Å, 0 to 2 Li at 1.89–2.02 Å

B) P1, 690.1 Å³ per formula unit, energy above the lowest 0 meV/atom
   Li: 4 O at 1.83–2.14 Å
   Fe: 5 O at 1.91–2.37 Å
   B: 3 O at 1.35–1.40 Å
   O: 1 B at 1.35–1.40 Å, 0 to 2 Li at 1.83–2.14 Å, 1 to 2 Fe at 1.91–2.37 Å